# Relaxed crystal structures (computed, machine-learned potential, ±0.05 eV/atom)

### MnNbO4
Space group I-4m2 (No. 119), 12 atoms in the conventional cell
Cell: a = 3.810 Å, c = 10.022 Å
Mn ×2 at 0.0000 0.5000 0.2500; neighbours 6 O at 1.96–2.17 Å
Nb ×2 at 0.5000 0.5000 0.5000; neighbours 6 O at 1.94–2.02 Å
O ×4 at 0.0000 0.5000 0.4661; neighbours 2 Nb at 1.94 Å, 1 Mn at 2.17 Å
O ×4 at 0.5000 0.5000 0.2980; neighbours 2 Mn at 1.96 Å, 1 Nb at 2.02 Å
Volume 72.7 Å³ per formula unit, formation energy −2.436 eV/atom
Same arrangement of atoms: BiSnO4, TiSnO4

### K4TmH18P8N8O16
Space group P1 (No. 1), 110 atoms in the conventional cell
Cell: a = 8.071 Å, b = 10.246 Å, c = 18.735 Å, α = 89.82 °, β = 80.21 °, γ = 68.47 °
K: neighbours 4 to 6 O at 2.58–3.52 Å, 1 to 5 H at 2.70–2.92 Å, 0 to 1 N at 2.72–3.57 Å
Tm: neighbours 7 O at 2.21–2.42 Å
P: neighbours 2 O at 1.46–1.53 Å, 2 N at 1.56–1.83 Å
H: neighbours 0 to 1 N at 1.02 Å, 0 to 2 K at 2.70–2.92 Å, 0 to 1 H at 0.74 Å
N: neighbours 0 to 1 H at 1.02 Å, 2 P at 1.56–1.83 Å, 0 to 2 K at 2.72–3.57 Å, 0 to 1 N at 1.39–1.40 Å
O: neighbours 1 P at 1.46–1.53 Å, 0 to 1 Tm at 2.21–2.42 Å, 0 to 3 K at 2.58–3.52 Å
Volume 708.5 Å³ per formula unit, formation energy −1.136 eV/atom

### Cu2Ni11O13
Space group Imm2 (No. 44), 52 atoms in the conventional cell
Cell: a = 4.140 Å, b = 38.478 Å, c = 2.965 Å
Cu ×4 at 0.0000 0.9610 0.9529; neighbours 6 O at 1.94–2.32 Å
Ni ×4 at 0.0000 0.4223 0.9929; neighbours 6 O at 2.05–2.17 Å
Ni ×4 at 0.0000 0.1162 0.0216; neighbours 6 O at 2.02–2.10 Å
Ni ×4 at 0.0000 0.1927 0.0179; neighbours 6 O at 2.07–2.09 Å
Ni ×4 at 0.0000 0.3456 0.0164; neighbours 6 O at 2.07–2.09 Å
Ni ×4 at 0.0000 0.2691 0.0176; neighbours 6 O at 2.07–2.09 Å
Ni ×2 at 0.5000 0.0000 0.4541; neighbours 6 O at 2.08–2.13 Å
O ×4 at 0.0000 0.3073 0.5176; neighbours 6 Ni at 2.07–2.09 Å
O ×4 at 0.0000 0.2310 0.5176; neighbours 6 Ni at 2.07–2.09 Å
O ×4 at 0.0000 0.3838 0.5137; neighbours 6 Ni at 2.05–2.14 Å
O ×4 at 0.5000 0.4209 0.0396; neighbours 2 Cu at 1.97–2.32 Å, 4 Ni at 2.02–2.10 Å
O ×4 at 0.0000 0.1548 0.5184; neighbours 6 Ni at 2.07–2.10 Å
O ×2 at 0.0000 0.0000 0.3652; neighbours 4 Cu at 1.94–2.30 Å, 2 Ni at 2.09 Å
O ×4 at 0.5000 0.9612 0.9643; neighbours 4 Ni at 2.05–2.17 Å, 2 Cu at 2.07 Å
Volume 236.2 Å³ per formula unit, formation energy −1.150 eV/atom